## Crystal structure (computed, machine-learned potential, ±0.05 eV per atom)

CaCd2Sb2
Space group P-3m1 (No. 164), 5 atoms in the conventional cell
Cell: a = 4.630 Å, c = 7.539 Å
Ca ×1 at 0.0000 0.0000 0.0000; neighbours 6 Sb at 3.22 Å, 6 Cd at 3.86 Å
Cd ×2 at 0.3333 0.6667 0.6302; neighbours 4 Sb at 2.85–2.96 Å, 3 Cd at 3.32 Å, 3 Ca at 3.86 Å
Sb ×2 at 0.3333 0.6667 0.2382; neighbours 4 Cd at 2.85–2.96 Å, 3 Ca at 3.22 Å
Volume 140.0 Å³ per formula unit, formation energy -2.75 eV per formula unit